## Crystal structures (calculated, ±5 kJ/mol per atom)

### FeMo2O10
Space group P-1 (No. 2), 26 atoms in the conventional cell
Cell: a = 6.105 Å, b = 6.529 Å, c = 9.917 Å, α = 78.55 °, β = 77.09 °, γ = 71.64 °
Fe ×2 at 0.1149 0.0607 0.5912; neighbours 6 O at 1.63–2.13 Å
Mo ×2 at 0.6748 0.5533 0.6847; neighbours 4 O at 1.68–1.93 Å
Mo ×2 at 0.7371 0.8654 0.9019; neighbours 6 O at 1.71–2.37 Å
O ×2 at 0.1852 0.8674 0.4850; neighbours 2 Fe at 1.69–2.02 Å
O ×2 at 0.3256 0.0060 0.6803; neighbours 1 Fe at 1.63 Å
O ×2 at 0.9031 0.3126 0.6978; neighbours 1 Mo at 1.75 Å, 1 Fe at 2.06 Å
O ×2 at 0.4368 0.4979 0.6593; neighbours 1 Mo at 1.68 Å
O ×2 at 0.7767 0.7328 0.5449; neighbours 1 Mo at 1.76 Å, 1 Fe at 1.88 Å
O ×2 at 0.6023 0.6746 0.8573; neighbours 2 Mo at 1.86–1.93 Å
O ×2 at 0.8804 0.6418 0.0673; neighbours 1 O at 1.32 Å, 1 Mo at 2.11 Å
O ×2 at 0.9313 0.8290 0.0511; neighbours 1 O at 1.32 Å, 1 Mo at 2.03 Å
O ×2 at 0.9567 0.8702 0.7617; neighbours 1 Mo at 1.71 Å, 1 Fe at 2.13 Å
O ×2 at 0.5532 0.1279 0.8943; neighbours 2 Mo at 1.73–2.37 Å
Volume 181.1 Å³ per formula unit, formation energy -1504 kJ/mol

---

### Ta9PO25
Space group C2 (No. 5), 70 atoms in the conventional cell
Cell: a = 21.974 Å, b = 3.833 Å, c = 15.538 Å, β = 135.00 °
Ta ×2 at 0.5000 0.5339 0.5000; neighbours 6 O at 1.83–2.01 Å
Ta ×4 at 0.2199 0.0062 0.8279; neighbours 6 O at 1.82–2.23 Å
Ta ×4 at 0.3292 0.9967 0.7143; neighbours 6 O at 1.80–2.24 Å
Ta ×4 at 0.3851 0.4998 0.0559; neighbours 6 O at 1.80–2.24 Å
Ta ×4 at 0.3921 0.4906 0.6119; neighbours 6 O at 1.82–2.23 Å
P ×2 at 0.5000 0.7485 0.0000; neighbours 4 O at 1.53 Å
O ×2 at 0.5000 0.0107 0.5000; neighbours 2 Ta at 1.83–2.01 Å
O ×4 at 0.1161 0.0041 0.6694; neighbours 2 Ta at 1.82–1.99 Å
O ×4 at 0.2209 0.9814 0.5445; neighbours 2 Ta at 1.88–1.94 Å
O ×4 at 0.2533 0.5072 0.8660; neighbours 3 Ta at 1.98–2.24 Å
O ×4 at 0.2804 0.0055 0.7706; neighbours 2 Ta at 1.80–2.06 Å
O ×4 at 0.3236 0.5149 0.1027; neighbours 2 Ta at 1.88–1.94 Å
O ×4 at 0.3451 0.4883 0.7003; neighbours 3 Ta at 1.96–2.23 Å
O ×4 at 0.3553 0.0084 0.0102; neighbours 3 Ta at 1.96–2.23 Å
O ×4 at 0.3872 0.9895 0.6405; neighbours 3 Ta at 1.98–2.24 Å
O ×4 at 0.4342 0.5297 0.9843; neighbours 1 P at 1.53 Å, 1 Ta at 2.03 Å
O ×4 at 0.4499 0.9672 0.8841; neighbours 1 P at 1.53 Å, 1 Ta at 2.03 Å
O ×4 at 0.4467 0.4984 0.5627; neighbours 2 Ta at 1.82–1.99 Å
O ×4 at 0.4902 0.4906 0.2098; neighbours 2 Ta at 1.80–2.06 Å
Volume 462.7 Å³ per formula unit, formation energy -10223 kJ/mol

---

### ZrS3
Space group P2_1/m (No. 11), 8 atoms in the conventional cell
Cell: a = 5.116 Å, b = 3.613 Å, c = 8.935 Å, β = 97.46 °
Zr ×2 at 0.7850 0.7500 0.6554; neighbours 8 S at 2.60–2.71 Å
S ×2 at 0.3745 0.7500 0.1668; neighbours 1 S at 2.07 Å, 2 Zr at 2.61 Å
S ×2 at 0.7374 0.2500 0.4449; neighbours 4 Zr at 2.60–2.71 Å
S ×2 at 0.0297 0.2500 0.8298; neighbours 1 S at 2.07 Å, 2 Zr at 2.60 Å
Volume 81.9 Å³ per formula unit, formation energy -549 kJ/mol

---

### C3N
Space group Imma (No. 74), 16 atoms in the conventional cell
Cell: a = 6.319 Å, b = 6.777 Å, c = 3.341 Å
C ×4 at 0.5000 0.7500 0.6758; neighbours 1 N at 1.33 Å, 2 C at 1.43 Å
C ×8 at 0.5000 0.9000 0.9790; neighbours 2 C at 1.36–1.43 Å, 1 N at 1.43 Å
N ×4 at 0.0000 0.7500 0.2214; neighbours 3 C at 1.33–1.43 Å
Volume 35.8 Å³ per formula unit, formation energy 281 kJ/mol

---

### AlH16C2P2N3O8
Space group P2_12_12_1 (No. 19), 256 atoms in the conventional cell
Cell: a = 8.417 Å, b = 16.641 Å, c = 17.171 Å
Al: neighbours 4 O at 1.73–1.75 Å
P: neighbours 4 O at 1.51–1.57 Å
H: neighbours 0 to 1 N at 1.02–1.04 Å, 0 to 1 C at 1.08 Å
C: neighbours 3 H at 1.08 Å, 1 N at 1.47 Å
N: neighbours 3 to 4 H at 1.02–1.04 Å, 0 to 1 C at 1.47 Å
O: neighbours 1 P at 1.51–1.57 Å, 0 to 1 Al at 1.73–1.75 Å
Volume 300.7 Å³ per formula unit, formation energy -3643 kJ/mol

---

### RbLi2Mn2B3O9
Space group Pc (No. 7), 34 atoms in the conventional cell
Cell: a = 6.102 Å, b = 5.081 Å, c = 12.627 Å, β = 95.92 °
Rb ×2 at 0.9759 0.2567 0.7621; neighbours 9 O at 2.80–3.65 Å
Li ×2 at 0.4766 0.3949 0.8532; neighbours 4 O at 1.83–2.01 Å
Li ×2 at 0.5062 0.3834 0.6426; neighbours 4 O at 1.85–2.14 Å
Mn ×2 at 0.2238 0.8716 0.5439; neighbours 5 O at 1.88–2.05 Å
Mn ×2 at 0.7404 0.8774 0.9688; neighbours 6 O at 1.86–2.21 Å
B ×2 at 0.2400 0.7064 0.9638; neighbours 3 O at 1.34–1.40 Å
B ×2 at 0.4788 0.8846 0.7492; neighbours 3 O at 1.34–1.42 Å
B ×2 at 0.8018 0.6743 0.5310; neighbours 3 O at 1.34–1.39 Å
O ×2 at 0.0783 0.8916 0.9344; neighbours 1 B at 1.39 Å, 2 Mn at 1.97–2.15 Å, 1 Rb at 2.88 Å
O ×2 at 0.2316 0.4465 0.9460; neighbours 1 B at 1.34 Å, 1 Li at 2.01 Å, 1 Mn at 2.04 Å, 1 Rb at 2.83 Å
O ×2 at 0.4119 0.1664 0.5255; neighbours 1 B at 1.40 Å, 1 Li at 1.89 Å, 2 Mn at 1.92–2.21 Å
O ×2 at 0.3879 0.7242 0.6631; neighbours 1 B at 1.42 Å, 1 Mn at 1.88 Å, 1 Li at 1.90 Å
O ×2 at 0.4453 0.1449 0.7467; neighbours 1 B at 1.34 Å, 2 Li at 1.85 Å, 2 Rb at 2.95–3.27 Å
O ×2 at 0.5965 0.7458 0.8321; neighbours 1 B at 1.40 Å, 1 Li at 1.96 Å, 1 Mn at 1.97 Å, 2 Rb at 3.57–3.65 Å
O ×2 at 0.6998 0.2317 0.9368; neighbours 1 B at 1.37 Å, 1 Li at 1.83 Å, 1 Mn at 1.86 Å, 1 Rb at 2.91 Å
O ×2 at 0.7934 0.4206 0.5604; neighbours 1 B at 1.34 Å, 1 Mn at 1.91 Å, 1 Li at 2.14 Å, 1 Rb at 2.80 Å
O ×2 at 0.9125 0.8717 0.5905; neighbours 1 B at 1.39 Å, 2 Mn at 2.05–2.18 Å, 1 Rb at 2.91 Å
Volume 194.7 Å³ per formula unit, formation energy -3918 kJ/mol

---

### Li2CoTi4P4O20
Space group P-1 (No. 2), 31 atoms in the conventional cell
Cell: a = 6.371 Å, b = 7.225 Å, c = 7.368 Å, α = 89.83 °, β = 89.88 °, γ = 89.25 °
Li ×1 at 0.0000 0.5000 0.5000; neighbours 6 O at 2.01–2.19 Å
Li ×1 at 0.0000 0.0000 0.0000; neighbours 6 O at 2.06–2.16 Å
Ti ×2 at 0.7401 0.7293 0.1610; neighbours 6 O at 1.75–2.16 Å
Ti ×2 at 0.2461 0.2149 0.3300; neighbours 6 O at 1.68–2.31 Å
Co ×1 at 0.5000 0.5000 0.5000; neighbours 6 O at 2.05–2.17 Å
P ×2 at 0.2479 0.6267 0.1256; neighbours 4 O at 1.52–1.57 Å
P ×2 at 0.7545 0.1285 0.3760; neighbours 4 O at 1.52–1.54 Å
O ×2 at 0.4420 0.7446 0.6355; neighbours 1 P at 1.54 Å, 1 Ti at 2.03 Å, 1 Co at 2.06 Å
O ×2 at 0.5576 0.2535 0.8718; neighbours 1 P at 1.52 Å, 1 Ti at 1.92 Å
O ×2 at 0.2569 0.9803 0.4464; neighbours 1 P at 1.53 Å, 1 Ti at 1.90 Å
O ×2 at 0.7547 0.4915 0.0451; neighbours 1 P at 1.52 Å, 1 Ti at 1.92 Å
O ×2 at 0.7368 0.6521 0.3864; neighbours 2 Ti at 1.75–2.31 Å, 1 Co at 2.05 Å, 1 Li at 2.16 Å
O ×2 at 0.2334 0.1581 0.1101; neighbours 2 Ti at 1.68–2.16 Å, 1 Li at 2.06 Å
O ×2 at 0.9441 0.2560 0.3816; neighbours 1 P at 1.53 Å, 1 Ti at 1.98 Å, 1 Li at 2.01 Å
O ×2 at 0.0537 0.7506 0.1347; neighbours 1 P at 1.52 Å, 1 Ti at 2.02 Å, 1 Li at 2.08 Å
O ×2 at 0.7470 0.5010 0.7022; neighbours 1 P at 1.57 Å, 1 Ti at 2.07 Å, 1 Co at 2.17 Å, 1 Li at 2.19 Å
O ×2 at 0.2337 0.9993 0.7874; neighbours 1 P at 1.52 Å, 1 Ti at 2.01 Å, 1 Li at 2.16 Å
Volume 339.1 Å³ per formula unit, formation energy -8400 kJ/mol

---

### HoNiAs
Space group P6_3/mmc (No. 194), 12 atoms in the conventional cell
Cell: a = 4.038 Å, c = 14.990 Å
Ho ×2 at 0.0000 0.0000 0.7500; neighbours 6 Ni at 2.92 Å, 6 As at 3.03 Å, 8 Ho at 3.75–4.04 Å
Ho ×2 at 0.0000 0.0000 0.5000; neighbours 6 As at 2.95 Å, 6 Ni at 3.07 Å, 8 Ho at 3.75–4.04 Å
Ni ×4 at 0.6667 0.3333 0.6329; neighbours 3 As at 2.34 Å, 6 Ho at 2.92–3.07 Å
As ×4 at 0.6667 0.3333 0.1207; neighbours 3 Ni at 2.34 Å, 6 Ho at 2.95–3.03 Å
Volume 52.9 Å³ per formula unit, formation energy -346 kJ/mol
Same arrangement of atoms: ErNiP, ErNiAs, UNiAs, LuNiP